Relaxed crystal structures (calculated, ±0.03 eV/atom)

### Li3Fe3P4O16
Space group P-1 (No. 2), 52 atoms in the conventional cell
Cell: a = 8.290 Å, b = 9.260 Å, c = 9.540 Å, α = 107.38 °, β = 103.01 °, γ = 112.68 °
Li ×2 at 0.3053 0.6756 0.2167; neighbours 4 O at 1.96–2.04 Å
Li ×2 at 0.5678 0.5700 0.1720; neighbours 5 O at 1.96–2.27 Å
Li ×2 at 0.0793 0.1154 0.7634; neighbours 4 O at 1.88–2.26 Å
Fe ×2 at 0.2381 0.4979 0.4249; neighbours 6 O at 1.88–2.22 Å
Fe ×2 at 0.7281 0.0078 0.8446; neighbours 5 O at 1.84–2.23 Å
Fe ×2 at 0.2207 0.7896 0.7301; neighbours 5 O at 1.87–2.09 Å
P ×2 at 0.9707 0.6392 0.3706; neighbours 4 O at 1.49–1.60 Å
P ×2 at 0.1198 0.2674 0.1145; neighbours 4 O at 1.51–1.56 Å
P ×2 at 0.4881 0.1829 0.9668; neighbours 4 O at 1.48–1.58 Å
P ×2 at 0.6201 0.7834 0.5126; neighbours 4 O at 1.49–1.56 Å
O ×2 at 0.0046 0.2735 0.2233; neighbours 1 P at 1.56 Å, 2 Fe at 1.93–2.14 Å
O ×2 at 0.5286 0.1553 0.1237; neighbours 1 P at 1.58 Å, 2 Fe at 1.99–2.23 Å
O ×2 at 0.4434 0.7287 0.5580; neighbours 1 P at 1.56 Å, 1 Fe at 1.92 Å
O ×2 at 0.8453 0.4678 0.3860; neighbours 1 P at 1.60 Å, 2 Fe at 2.05–2.09 Å
O ×2 at 0.1122 0.6031 0.3088; neighbours 1 P at 1.53 Å, 1 Li at 1.99 Å, 1 Fe at 2.04 Å
O ×2 at 0.1864 0.1359 0.1105; neighbours 1 P at 1.51 Å, 1 Fe at 1.84 Å
O ×2 at 0.0872 0.7850 0.5415; neighbours 1 P at 1.54 Å, 1 Fe at 1.87 Å
O ×2 at 0.6427 0.1734 0.9029; neighbours 1 P at 1.56 Å, 1 Fe at 1.91 Å, 1 Li at 2.04 Å
O ×2 at 0.6907 0.6545 0.5225; neighbours 1 P at 1.53 Å, 1 Fe at 1.88 Å
O ×2 at 0.2907 0.0310 0.8477; neighbours 1 P at 1.54 Å, 1 Fe at 1.95 Å, 1 Li at 2.26 Å
O ×2 at 0.8483 0.6822 0.2699; neighbours 1 P at 1.49 Å, 2 Li at 1.88–1.98 Å
O ×2 at 0.2897 0.4494 0.2014; neighbours 1 P at 1.52 Å, 2 Li at 2.01–2.27 Å, 1 Fe at 2.22 Å
O ×2 at 0.5732 0.7819 0.3518; neighbours 1 P at 1.49 Å, 2 Li at 1.96–2.16 Å
O ×2 at 0.2357 0.0322 0.3513; neighbours 1 P at 1.56 Å, 1 Fe at 1.91 Å, 1 Li at 2.23 Å
O ×2 at 0.9911 0.2111 0.9449; neighbours 1 P at 1.52 Å, 1 Fe at 2.01 Å, 1 Li at 2.11 Å
O ×2 at 0.5051 0.6478 0.0049; neighbours 1 P at 1.48 Å, 2 Li at 1.96–1.98 Å
Volume 297.4 Å³ per formula unit, formation energy −2.283 eV/atom

### Li5FeP3O11
Space group P-1 (No. 2), 40 atoms in the conventional cell
Cell: a = 5.201 Å, b = 8.459 Å, c = 9.490 Å, α = 84.33 °, β = 89.93 °, γ = 85.69 °
Li ×2 at 0.7783 0.6737 0.6541; neighbours 5 O at 2.08–2.26 Å
Li ×2 at 0.7032 0.3853 0.1688; neighbours 4 O at 1.90–2.22 Å
Li ×2 at 0.6966 0.6268 0.3256; neighbours 5 O at 1.93–2.43 Å
Li ×2 at 0.8112 0.3928 0.8435; neighbours 5 O at 2.04–2.39 Å
Li ×2 at 0.4893 0.9766 0.1471; neighbours 4 O at 1.92–2.04 Å
Fe ×1 at 0.0000 0.0000 0.0000; neighbours 6 O at 1.99–2.35 Å
Fe ×1 at 0.5000 0.0000 0.5000; neighbours 6 O at 2.05–2.24 Å
P ×2 at 0.9864 0.0578 0.6850; neighbours 4 O at 1.50–1.61 Å
P ×2 at 0.7946 0.7039 0.9838; neighbours 4 O at 1.53 Å
P ×2 at 0.7384 0.3376 0.5221; neighbours 4 O at 1.51–1.61 Å
O ×2 at 0.0761 0.7358 0.9464; neighbours 1 P at 1.54 Å, 2 Li at 1.90–2.23 Å, 1 Fe at 2.35 Å
O ×2 at 0.9794 0.2195 0.5807; neighbours 2 P at 1.61 Å, 1 Li at 2.43 Å
O ×2 at 0.8601 0.1135 0.8189; neighbours 1 P at 1.53 Å, 1 Fe at 1.99 Å, 2 Li at 2.04–2.39 Å
O ×2 at 0.7920 0.6055 0.1293; neighbours 1 P at 1.54 Å, 3 Li at 1.95–2.08 Å
O ×2 at 0.8406 0.4138 0.3850; neighbours 1 P at 1.51 Å, 3 Li at 1.93–2.22 Å
O ×2 at 0.7290 0.9910 0.3004; neighbours 1 P at 1.51 Å, 1 Li at 1.94 Å, 1 Fe at 2.24 Å
O ×2 at 0.8240 0.9389 0.6274; neighbours 1 P at 1.50 Å, 1 Fe at 2.08 Å, 1 Li at 2.26 Å
O ×2 at 0.6759 0.4429 0.6396; neighbours 1 P at 1.51 Å, 3 Li at 2.05–2.08 Å
O ×2 at 0.6706 0.6207 0.8676; neighbours 1 P at 1.53 Å, 3 Li at 1.98–2.12 Å
O ×2 at 0.6573 0.8699 0.9985; neighbours 1 P at 1.55 Å, 2 Li at 1.92 Å, 1 Fe at 2.16 Å
O ×2 at 0.4934 0.7580 0.4978; neighbours 1 P at 1.52 Å, 1 Fe at 2.05 Å, 2 Li at 2.13–2.28 Å
Volume 207.2 Å³ per formula unit, formation energy −2.520 eV/atom